## Relaxed crystal structures (calculated, ±3 kJ/mol per atom)

### LiVP4O12
Space group C222_1 (No. 20), 144 atoms in the conventional cell
Cell: a = 8.881 Å, b = 11.285 Å, c = 18.251 Å
Li ×8 at 0.6699 0.8453 0.1673; neighbours 2 O at 1.83 Å
V ×8 at 0.2238 0.1850 0.3837; neighbours 6 O at 1.91–2.11 Å
P ×8 at 0.9186 0.3444 0.8673; neighbours 4 O at 1.47–1.61 Å
P ×8 at 0.9693 0.2428 0.4978; neighbours 4 O at 1.49–1.60 Å
P ×4 at 0.0000 0.0924 0.2500; neighbours 4 O at 1.49–1.57 Å
P ×8 at 0.7574 0.0486 0.6843; neighbours 4 O at 1.46–1.60 Å
P ×4 at 0.9115 0.0000 0.0000; neighbours 4 O at 1.50–1.59 Å
O ×8 at 0.0772 0.3760 0.8491; neighbours 1 P at 1.49 Å, 1 V at 2.00 Å
O ×8 at 0.1654 0.2537 0.6734; neighbours 1 P at 1.47 Å, 1 Li at 1.84 Å
O ×8 at 0.1845 0.2851 0.9830; neighbours 1 P at 1.49 Å, 1 V at 2.01 Å
O ×8 at 0.9144 0.3101 0.9531; neighbours 2 P at 1.57–1.61 Å
O ×8 at 0.9835 0.2546 0.0804; neighbours 1 P at 1.49 Å, 1 V at 2.11 Å
O ×8 at 0.1165 0.1614 0.2901; neighbours 1 P at 1.49 Å, 1 V at 1.97 Å
O ×8 at 0.2126 0.1592 0.8573; neighbours 1 P at 1.49 Å, 1 V at 1.91 Å
O ×8 at 0.0220 0.1059 0.9802; neighbours 2 P at 1.59 Å
O ×8 at 0.3231 0.0371 0.1268; neighbours 2 P at 1.59 Å
O ×8 at 0.0786 0.0091 0.1923; neighbours 2 P at 1.57–1.60 Å
O ×8 at 0.1722 0.0292 0.4311; neighbours 1 P at 1.50 Å, 1 V at 2.01 Å
O ×8 at 0.6772 0.0534 0.7543; neighbours 1 P at 1.46 Å, 1 Li at 1.83 Å
Volume 228.7 Å³ per formula unit, formation energy -4293 kJ/mol

### Li6V3P8O29
Space group P1 (No. 1), 92 atoms in the conventional cell
Cell: a = 9.575 Å, b = 9.582 Å, c = 13.826 Å, α = 89.73 °, β = 89.83 °, γ = 60.71 °
Li: neighbours 3 to 4 O at 1.79–2.38 Å
V: neighbours 6 O at 1.75–2.03 Å
P: neighbours 4 O at 1.46–1.62 Å
O: neighbours 1 to 2 P at 1.46–1.62 Å, 0 to 2 Li at 1.79–2.38 Å, 0 to 1 V at 1.75–2.03 Å
Volume 553.2 Å³ per formula unit, formation energy -11241 kJ/mol

### Li6V3P8O29
Space group P1 (No. 1), 92 atoms in the conventional cell
Cell: a = 9.631 Å, b = 9.631 Å, c = 13.896 Å, α = 89.37 °, β = 88.42 °, γ = 60.30 °
Li: neighbours 4 O at 1.80–2.38 Å
V: neighbours 6 O at 1.74–2.03 Å
P: neighbours 4 O at 1.46–1.62 Å
O: neighbours 1 to 2 P at 1.46–1.62 Å, 0 to 3 Li at 1.80–2.38 Å, 0 to 1 V at 1.74–2.03 Å
Volume 559.6 Å³ per formula unit, formation energy -11239 kJ/mol

### Li5V3P8O29
Space group P1 (No. 1), 90 atoms in the conventional cell
Cell: a = 9.565 Å, b = 9.585 Å, c = 13.894 Å, α = 88.74 °, β = 89.26 °, γ = 60.12 °
Li: neighbours 3 to 5 O at 1.80–2.43 Å
V: neighbours 6 O at 1.74–2.04 Å
P: neighbours 4 O at 1.46–1.65 Å
O: neighbours 1 to 2 P at 1.46–1.65 Å, 0 to 2 Li at 1.80–2.43 Å, 0 to 1 V at 1.74–2.04 Å
Volume 552.1 Å³ per formula unit, formation energy -10733 kJ/mol

### Li6V3P8O29
Space group Cc (No. 9), 184 atoms in the conventional cell
Cell: a = 16.754 Å, b = 9.514 Å, c = 13.767 Å, β = 91.54 °
Li ×4 at 0.1669 0.9313 0.0670; neighbours 4 O at 1.89–2.01 Å
Li ×4 at 0.3815 0.7065 0.5544; neighbours 4 O at 1.88–2.06 Å
Li ×4 at 0.4445 0.7868 0.0484; neighbours 4 O at 1.97–2.04 Å
Li ×4 at 0.1538 0.4972 0.6059; neighbours 4 O at 1.84–2.23 Å
Li ×4 at 0.3484 0.4189 0.4321; neighbours 4 O at 1.91–2.13 Å
Li ×4 at 0.0224 0.9904 0.9982; neighbours 4 O at 2.00–2.18 Å
V ×4 at 0.0006 0.4424 0.2617; neighbours 6 O at 1.77–2.05 Å
V ×4 at 0.2158 0.2212 0.7533; neighbours 6 O at 1.78–1.97 Å
V ×4 at 0.2806 0.2754 0.2415; neighbours 6 O at 1.77–1.99 Å
P ×4 at 0.1551 0.9265 0.8440; neighbours 4 O at 1.48–1.57 Å
P ×4 at 0.3879 0.7029 0.3419; neighbours 4 O at 1.50–1.61 Å
P ×4 at 0.3367 0.9902 0.1312; neighbours 4 O at 1.48–1.57 Å
P ×4 at 0.4635 0.7553 0.8468; neighbours 4 O at 1.49–1.58 Å
P ×4 at 0.0416 0.2549 0.6599; neighbours 4 O at 1.48–1.59 Å
P ×4 at 0.1018 0.2033 0.1609; neighbours 4 O at 1.48–1.60 Å
P ×4 at 0.1735 0.4942 0.3680; neighbours 4 O at 1.47–1.58 Å
P ×4 at 0.3367 0.4305 0.6562; neighbours 4 O at 1.48–1.58 Å
O ×4 at 0.1006 0.9081 0.5856; neighbours 1 P at 1.48 Å, 2 Li at 1.91–2.00 Å
O ×4 at 0.1685 0.9195 0.3306; neighbours 1 P at 1.49 Å, 1 V at 1.90 Å
O ×4 at 0.2350 0.8516 0.8154; neighbours 1 P at 1.57 Å, 1 V at 1.77 Å
O ×4 at 0.2590 0.9185 0.1635; neighbours 1 P at 1.55 Å, 1 V at 1.97 Å, 1 Li at 2.01 Å
O ×4 at 0.3115 0.7890 0.3279; neighbours 1 P at 1.53 Å, 1 V at 1.88 Å
O ×4 at 0.3756 0.6220 0.0678; neighbours 1 P at 1.48 Å, 2 Li at 1.95–1.97 Å
O ×4 at 0.3751 0.7245 0.8225; neighbours 1 P at 1.54 Å, 1 V at 1.91 Å, 1 Li at 2.09 Å
O ×4 at 0.3242 0.8499 0.6405; neighbours 1 P at 1.54 Å, 1 V at 1.99 Å, 1 Li at 2.06 Å
O ×4 at 0.3642 0.9425 0.0354; neighbours 1 P at 1.48 Å, 1 Li at 2.01 Å
O ×4 at 0.4030 0.9517 0.2094; neighbours 1 P at 1.57 Å, 1 V at 1.77 Å
O ×4 at 0.4615 0.7940 0.3441; neighbours 1 P at 1.51 Å, 1 V at 1.94 Å
O ×4 at 0.0113 0.1921 0.7598; neighbours 2 P at 1.58–1.59 Å
O ×4 at 0.4918 0.6937 0.5797; neighbours 1 P at 1.48 Å, 2 Li at 1.88–2.15 Å
O ×4 at 0.4865 0.6780 0.9372; neighbours 1 P at 1.49 Å, 2 Li at 1.99–2.06 Å
O ×4 at 0.4803 0.9118 0.8533; neighbours 1 P at 1.52 Å, 1 V at 1.91 Å
O ×4 at 0.0300 0.3025 0.1557; neighbours 1 P at 1.53 Å, 1 Li at 2.04 Å, 1 V at 2.05 Å
O ×4 at 0.0937 0.1276 0.2642; neighbours 2 P at 1.57–1.60 Å
O ×4 at 0.1272 0.1126 0.4410; neighbours 1 P at 1.48 Å, 2 Li at 1.89–2.18 Å
O ×4 at 0.1281 0.2067 0.6556; neighbours 1 P at 1.52 Å, 1 Li at 1.92 Å, 1 V at 1.97 Å
O ×4 at 0.0419 0.4157 0.6688; neighbours 1 P at 1.53 Å, 1 V at 2.00 Å, 1 Li at 2.22 Å
O ×4 at 0.1019 0.4203 0.3176; neighbours 1 P at 1.54 Å, 1 V at 1.86 Å
O ×4 at 0.1702 0.3513 0.8258; neighbours 1 P at 1.58 Å, 1 V at 1.78 Å
O ×4 at 0.1787 0.2925 0.1660; neighbours 1 P at 1.54 Å, 1 V at 1.98 Å, 1 Li at 2.20 Å
O ×4 at 0.1727 0.5033 0.9751; neighbours 1 P at 1.47 Å, 1 Li at 1.84 Å
O ×4 at 0.2536 0.3707 0.6709; neighbours 1 P at 1.52 Å, 1 V at 1.94 Å, 1 Li at 2.23 Å
O ×4 at 0.2510 0.4279 0.3302; neighbours 1 P at 1.55 Å, 1 V at 1.97 Å, 1 Li at 2.13 Å
O ×4 at 0.3275 0.4089 0.1547; neighbours 1 P at 1.54 Å, 1 V at 1.93 Å, 1 Li at 2.00 Å
O ×4 at 0.3848 0.3910 0.9288; neighbours 1 P at 1.50 Å, 2 Li at 1.91–1.96 Å
O ×4 at 0.3930 0.3963 0.7475; neighbours 2 P at 1.58–1.61 Å
Volume 548.4 Å³ per formula unit, formation energy -11236 kJ/mol

### Li7V3P8O29
Space group P1 (No. 1), 94 atoms in the conventional cell
Cell: a = 9.618 Å, b = 9.668 Å, c = 13.676 Å, α = 90.59 °, β = 90.08 °, γ = 119.68 °
Li: neighbours 3 to 4 O at 1.82–2.34 Å
V: neighbours 6 O at 1.76–2.04 Å
P: neighbours 4 O at 1.47–1.62 Å
O: neighbours 1 to 2 P at 1.47–1.62 Å, 0 to 2 Li at 1.82–2.34 Å, 0 to 1 V at 1.76–2.04 Å
Volume 552.4 Å³ per formula unit, formation energy -11675 kJ/mol

### Li3V3P8O29
Space group P1 (No. 1), 86 atoms in the conventional cell
Cell: a = 9.411 Å, b = 9.563 Å, c = 14.461 Å, α = 90.89 °, β = 92.70 °, γ = 119.24 °
Li: neighbours 3 to 5 O at 1.82–2.34 Å
V: neighbours 6 O at 1.74–1.96 Å
P: neighbours 4 O at 1.45–1.62 Å
O: neighbours 1 to 2 P at 1.45–1.62 Å, 0 to 2 Li at 1.82–2.34 Å, 0 to 1 V at 1.74–1.96 Å
Volume 566.6 Å³ per formula unit, formation energy -9775 kJ/mol

### LiV4P3O12
Space group Pnma (No. 62), 80 atoms in the conventional cell
Cell: a = 6.385 Å, b = 14.021 Å, c = 9.829 Å
Li ×4 at 0.5603 0.7500 0.2380; neighbours 5 O at 1.97–2.33 Å
V ×8 at 0.6547 0.4019 0.9507; neighbours 6 O at 2.09–2.25 Å
V ×8 at 0.6665 0.3944 0.3445; neighbours 6 O at 2.07–2.45 Å
P ×4 at 0.4861 0.7500 0.9031; neighbours 4 O at 1.52–1.54 Å
P ×8 at 0.6489 0.4252 0.6313; neighbours 4 O at 1.52–1.57 Å
O ×8 at 0.5202 0.8847 0.4647; neighbours 1 P at 1.54 Å, 2 V at 2.09–2.23 Å
O ×4 at 0.5674 0.2500 0.9439; neighbours 1 P at 1.54 Å, 1 Li at 1.97 Å, 2 V at 2.20 Å
O ×8 at 0.6078 0.3429 0.1513; neighbours 1 P at 1.53 Å, 2 V at 2.07–2.16 Å
O ×8 at 0.5803 0.9854 0.7091; neighbours 1 P at 1.53 Å, 2 V at 2.09–2.45 Å
O ×8 at 0.6724 0.9497 0.0267; neighbours 1 P at 1.57 Å, 3 V at 2.20 Å
O ×8 at 0.7222 0.3537 0.7366; neighbours 1 P at 1.52 Å, 2 Li at 2.01–2.33 Å, 1 V at 2.25 Å
O ×4 at 0.7213 0.7500 0.8789; neighbours 1 P at 1.52 Å, 2 V at 2.17 Å
Volume 220.0 Å³ per formula unit, formation energy -4667 kJ/mol